Relaxed crystal structure (computed, ±0.7 kcal/mol per atom)

MgMn6O8F4
Space group Pm (No. 6), 19 atoms in the conventional cell
Cell: a = 6.858 Å, b = 2.903 Å, c = 10.796 Å, β = 106.56 °
Mg ×1 at 0.1828 0.5000 0.8248; neighbours 5 O at 1.93–2.08 Å, 1 F at 2.05 Å
Mn ×1 at 0.9776 0.5000 0.0045; neighbours 4 O at 2.01–2.36 Å, 2 F at 2.07 Å
Mn ×1 at 0.8183 0.0000 0.6652; neighbours 2 O at 1.90 Å, 4 F at 1.96–2.00 Å
Mn ×1 at 0.5170 0.0000 0.0225; neighbours 4 O at 1.89–1.94 Å, 1 F at 2.22 Å
Mn ×1 at 0.6706 0.5000 0.3642; neighbours 4 O at 1.90–2.30 Å, 2 F at 1.96 Å
Mn ×1 at 0.3226 0.5000 0.6250; neighbours 4 O at 1.86–1.97 Å, 2 F at 2.09–2.23 Å
Mn ×1 at 0.1726 0.0000 0.3362; neighbours 5 O at 1.86–1.91 Å, 1 F at 1.97 Å
O ×1 at 0.9746 0.0000 0.8413; neighbours 3 Mn at 1.90–2.28 Å, 2 Mg at 2.08 Å
O ×1 at 0.3229 0.5000 0.0070; neighbours 1 Mg at 1.93 Å, 3 Mn at 1.94–2.36 Å
O ×1 at 0.6864 0.5000 0.0090; neighbours 3 Mn at 1.89–2.01 Å
O ×1 at 0.3454 0.5000 0.3212; neighbours 3 Mn at 1.91–2.14 Å
O ×1 at 0.7104 0.0000 0.4821; neighbours 3 Mn at 1.90 Å
O ×1 at 0.3281 0.0000 0.7496; neighbours 2 Mn at 1.97 Å, 2 Mg at 2.05 Å
O ×1 at 0.2968 0.0000 0.5133; neighbours 3 Mn at 1.86 Å
O ×1 at 0.9979 0.5000 0.3485; neighbours 3 Mn at 1.91–2.30 Å
F ×1 at 0.0029 0.5000 0.6371; neighbours 3 Mn at 2.00–2.23 Å, 1 Mg at 2.05 Å
F ×1 at 0.6304 0.0000 0.2370; neighbours 3 Mn at 1.96–2.22 Å
F ×1 at 0.6410 0.5000 0.6900; neighbours 3 Mn at 1.96–2.09 Å
F ×1 at 0.0601 0.0000 0.1463; neighbours 3 Mn at 1.97–2.07 Å
Volume 206.0 Å³ per formula unit, formation energy -975 kcal/mol

Relaxed crystal structures (±5 kJ/mol per atom)

ZnSnF5
Space group P2_1 (No. 4), 28 atoms in the conventional cell
Cell: a = 5.089 Å, b = 10.049 Å, c = 7.336 Å, β = 97.76 °
Zn ×2 at 0.5299 0.9280 0.9381; neighbours 5 F at 1.92–2.17 Å
Zn ×2 at 0.0023 0.0104 0.6178; neighbours 6 F at 1.98–2.11 Å
Sn ×2 at 0.0379 0.1591 0.1208; neighbours 5 F at 2.05–2.71 Å
Sn ×2 at 0.4896 0.7952 0.4043; neighbours 6 F at 1.94–1.99 Å
F ×2 at 0.7935 0.0376 0.8243; neighbours 2 Zn at 1.98–2.00 Å, 1 Sn at 2.65 Å
F ×2 at 0.7795 0.9246 0.4005; neighbours 1 Sn at 1.97 Å, 1 Zn at 2.02 Å
F ×2 at 0.7880 0.3800 0.2204; neighbours 2 Zn at 1.92–1.98 Å, 1 Sn at 2.71 Å
F ×2 at 0.7093 0.6504 0.3307; neighbours 1 Sn at 1.95 Å, 1 Zn at 2.03 Å
F ×2 at 0.5970 0.5785 0.9322; neighbours 1 Zn at 1.94 Å, 1 Sn at 2.11 Å
F ×2 at 0.7192 0.4536 0.5558; neighbours 1 Sn at 1.96 Å, 1 Zn at 2.11 Å
F ×2 at 0.8273 0.8132 0.0253; neighbours 1 Zn at 1.94 Å, 1 Sn at 2.05 Å
F ×2 at 0.7900 0.1816 0.5245; neighbours 1 Sn at 1.95 Å, 1 Zn at 2.10 Å
F ×2 at 0.6414 0.3141 0.8557; neighbours 1 Sn at 1.94 Å, 1 Zn at 2.17 Å
F ×2 at 0.6651 0.7746 0.6625; neighbours 2 Sn at 1.99–2.35 Å
Volume 92.9 Å³ per formula unit, formation energy -1732 kJ/mol

MgScS3
Space group R-3 (No. 148), 30 atoms in the conventional cell
Cell: a = 6.448 Å, c = 16.957 Å
Mg ×6 at 0.3333 0.6667 0.8166; neighbours 6 S at 2.49–2.65 Å
Sc ×6 at 0.6667 0.3333 0.6757; neighbours 6 S at 2.52–2.58 Å
S ×18 at 0.6483 0.6623 0.9165; neighbours 2 Mg at 2.49–2.65 Å, 2 Sc at 2.52–2.58 Å
Volume 101.8 Å³ per formula unit, formation energy -717 kJ/mol

TbY3
Space group Pm-3m (No. 221), 4 atoms in the conventional cell
Cell: a = 5.048 Å
Tb ×1 at 0.0000 0.0000 0.0000; neighbours 12 Y at 3.57 Å
Y ×3 at 0.0000 0.5000 0.5000; neighbours 8 Y at 3.57 Å, 4 Tb at 3.57 Å
Volume 128.6 Å³ per formula unit, formation energy 23 kJ/mol

CePtZn
Space group Pnma (No. 62), 12 atoms in the conventional cell
Cell: a = 6.999 Å, b = 4.305 Å, c = 8.068 Å
Ce ×4 at 0.4670 0.7500 0.6924; neighbours 6 Pt at 2.93–3.88 Å, 6 Zn at 3.12–3.42 Å, 6 Ce at 3.62–4.31 Å
Zn ×4 at 0.6462 0.2500 0.9331; neighbours 4 Pt at 2.67–2.72 Å, 6 Ce at 3.12–3.42 Å
Pt ×4 at 0.7608 0.2500 0.6116; neighbours 4 Zn at 2.67–2.72 Å, 6 Ce at 2.93–3.88 Å
Volume 60.8 Å³ per formula unit, formation energy -266 kJ/mol